## Relaxed crystal structures (calculated, machine-learned potential, ±0.03 eV/atom)

### Ba2NdWO6
Space group Fm-3m (No. 225), 40 atoms in the conventional cell
Cell: a = 8.506 Å
Ba ×8 at 0.7500 0.2500 0.2500; neighbours 12 O at 3.01 Å
Nd ×4 at 0.5000 0.0000 0.0000; neighbours 6 O at 2.29 Å
W ×4 at 0.0000 0.0000 0.0000; neighbours 6 O at 1.96 Å
O ×24 at 0.2695 0.5000 0.0000; neighbours 1 W at 1.96 Å, 1 Nd at 2.29 Å, 4 Ba at 3.01 Å
Volume 153.9 Å³ per formula unit, formation energy -3.061 eV/atom

### AgGaO2
Space group P6_3/mmc (No. 194), 8 atoms in the conventional cell
Cell: a = 2.977 Å, c = 12.305 Å
Ga ×2 at 0.0000 0.0000 0.0000; neighbours 6 O at 1.99 Å
Ag ×2 at 0.6667 0.3333 0.7500; neighbours 2 O at 2.08 Å
O ×4 at 0.3333 0.6667 0.4189; neighbours 3 Ga at 1.99 Å, 1 Ag at 2.08 Å
Volume 47.2 Å³ per formula unit, formation energy -1.527 eV/atom